# Relaxed crystal structure (computed, ±0.7 kcal/mol per atom)

MgZnV4O10
Space group Cm (No. 8), 32 atoms in the conventional cell
Cell: a = 10.004 Å, b = 3.717 Å, c = 10.106 Å, β = 104.84 °
Mg ×2 at 0.5567 0.0000 0.5061; neighbours 5 O at 2.02–2.13 Å
V ×2 at 0.6859 0.5000 0.3427; neighbours 6 O at 1.92–2.13 Å
V ×2 at 0.8609 0.0000 0.5740; neighbours 6 O at 1.60–2.38 Å
V ×2 at 0.7815 0.0000 0.8743; neighbours 5 O at 1.63–1.98 Å
V ×2 at 0.6554 0.5000 0.0484; neighbours 6 O at 1.79–2.13 Å
Zn ×2 at 0.8843 0.0000 0.2364; neighbours 4 O at 1.97–2.03 Å
O ×2 at 0.7387 0.0000 0.6718; neighbours 2 V at 1.76–1.98 Å, 1 Mg at 2.13 Å
O ×2 at 0.8094 0.5000 0.2128; neighbours 2 V at 1.96–2.02 Å, 2 Zn at 1.99 Å
O ×2 at 0.7303 0.5000 0.8905; neighbours 3 V at 1.93–1.95 Å
O ×2 at 0.7003 0.0000 0.0316; neighbours 3 V at 1.93–1.96 Å
O ×2 at 0.7039 0.0000 0.3920; neighbours 3 V at 1.92–2.09 Å, 1 Mg at 2.09 Å
O ×2 at 0.8544 0.5000 0.5209; neighbours 3 V at 1.93–2.13 Å, 1 Mg at 2.07 Å
O ×2 at 0.5132 0.5000 0.4277; neighbours 2 Mg at 2.02 Å, 1 Zn at 2.03 Å, 2 V at 2.12–2.38 Å
O ×2 at 0.5085 0.5000 0.6825; neighbours 1 V at 1.60 Å
O ×2 at 0.5521 0.5000 0.1689; neighbours 2 V at 1.79–1.92 Å, 1 Zn at 1.97 Å
O ×2 at 0.9502 0.0000 0.9193; neighbours 2 V at 1.63–2.13 Å
Volume 181.6 Å³ per formula unit, formation energy -881 kcal/mol